Crystal structures (calculated, ±0.7 kcal/mol per atom)

Li5CoMn2O8
Space group Pm (No. 6), 16 atoms in the conventional cell
Cell: a = 5.834 Å, b = 2.841 Å, c = 8.175 Å, β = 90.45 °
Li ×1; neighbours 6 O at 2.02–2.29 Å
Li ×1; neighbours 6 O at 2.02–2.23 Å
Li ×1; neighbours 6 O at 1.92–2.18 Å
Li ×1; neighbours 6 O at 1.94–2.21 Å
Li ×1; neighbours 6 O at 2.02–2.11 Å
Mn ×1; neighbours 6 O at 1.82–1.97 Å
Mn ×1; neighbours 6 O at 1.76–2.04 Å
Co ×1; neighbours 6 O at 1.76–2.42 Å
O ×1; neighbours 4 Li at 1.92–2.09 Å, 2 Co at 1.96 Å
O ×1; neighbours 2 Mn at 1.90 Å, 3 Li at 2.10–2.17 Å, 1 Co at 2.42 Å
O ×1; neighbours 3 Mn at 1.95–1.97 Å, 3 Li at 2.11–2.21 Å
O ×1; neighbours 1 Mn at 1.76 Å, 5 Li at 2.02–2.17 Å
O ×1; neighbours 2 Mn at 1.90 Å, 4 Li at 2.07–2.13 Å
O ×1; neighbours 1 Co at 1.76 Å, 5 Li at 1.94–2.10 Å
O ×1; neighbours 1 Mn at 1.82 Å, 2 Co at 2.10 Å, 3 Li at 2.17–2.29 Å
O ×1; neighbours 3 Mn at 1.93–2.04 Å, 3 Li at 2.18–2.23 Å
Volume 135.5 Å³ per formula unit, formation energy -735 kcal/mol

---

Li7Co3Mn2O12
Space group P2/m (No. 10), 24 atoms in the conventional cell
Cell: a = 4.879 Å, b = 2.836 Å, c = 14.180 Å, β = 90.92 °
Li ×2; neighbours 6 O at 1.91–2.37 Å
Li ×2; neighbours 6 O at 1.88–2.32 Å
Li ×1; neighbours 6 O at 2.08 Å
Li ×1; neighbours 6 O at 2.07–2.10 Å
Li ×1; neighbours 6 O at 1.97–2.05 Å
Mn ×2; neighbours 6 O at 1.89–1.97 Å
Co ×2; neighbours 6 O at 1.91–1.94 Å
Co ×1; neighbours 6 O at 1.84–1.92 Å
O ×2; neighbours 1 Co at 1.92 Å, 2 Mn at 1.93 Å, 3 Li at 2.23–2.32 Å
O ×2; neighbours 1 Co at 1.84 Å, 5 Li at 1.88–2.05 Å
O ×2; neighbours 1 Co at 1.94 Å, 2 Mn at 1.97 Å, 3 Li at 2.07 Å
O ×2; neighbours 1 Mn at 1.89 Å, 2 Co at 1.91 Å, 3 Li at 2.32–2.37 Å
O ×2; neighbours 4 Li at 1.88–1.99 Å, 2 Co at 1.92 Å
O ×2; neighbours 1 Mn at 1.94 Å, 2 Co at 1.94 Å, 3 Li at 2.09 Å
Volume 196.2 Å³ per formula unit, formation energy -1024 kcal/mol

---

Li7Co3Mn2O12
Space group P-1 (No. 2), 24 atoms in the conventional cell
Cell: a = 5.605 Å, b = 6.345 Å, c = 6.358 Å, α = 96.69 °, β = 116.13 °, γ = 103.13 °
Li ×2; neighbours 6 O at 2.02–2.14 Å
Li ×2; neighbours 6 O at 1.99–2.11 Å
Li ×2; neighbours 6 O at 2.02–2.17 Å
Li ×1; neighbours 6 O at 2.00–2.04 Å
Mn ×2; neighbours 6 O at 1.84–1.96 Å
Co ×1; neighbours 6 O at 1.91 Å
Co ×2; neighbours 6 O at 1.88–1.95 Å
O ×2; neighbours 1 Mn at 1.90 Å, 2 Co at 1.92–1.95 Å, 3 Li at 2.08–2.17 Å
O ×2; neighbours 1 Mn at 1.84 Å, 1 Co at 1.92 Å, 4 Li at 2.01–2.11 Å
O ×2; neighbours 1 Mn at 1.92 Å, 2 Co at 1.92 Å, 3 Li at 2.07–2.17 Å
O ×2; neighbours 1 Co at 1.95 Å, 2 Mn at 1.95 Å, 3 Li at 2.08–2.10 Å
O ×2; neighbours 2 Co at 1.88–1.91 Å, 4 Li at 1.99–2.04 Å
O ×2; neighbours 1 Mn at 1.86 Å, 1 Co at 1.91 Å, 4 Li at 2.04–2.08 Å
Volume 191.5 Å³ per formula unit, formation energy -1082 kcal/mol

---

Li7Co3Mn2O12
Space group Cm (No. 8), 48 atoms in the conventional cell
Cell: a = 12.377 Å, b = 2.851 Å, c = 11.780 Å, β = 104.54 °
Li ×2; neighbours 6 O at 1.95–2.43 Å
Li ×2; neighbours 6 O at 1.98–2.23 Å
Li ×2; neighbours 6 O at 1.91–2.31 Å
Li ×2; neighbours 6 O at 2.01–2.22 Å
Li ×2; neighbours 6 O at 1.94–2.24 Å
Li ×2; neighbours 6 O at 1.90–2.45 Å
Li ×2; neighbours 6 O at 2.06–2.12 Å
Mn ×2; neighbours 6 O at 1.88–1.92 Å
Mn ×2; neighbours 6 O at 1.76–2.07 Å
Co ×2; neighbours 6 O at 1.78–2.23 Å
Co ×2; neighbours 6 O at 1.88–1.96 Å
Co ×2; neighbours 6 O at 1.88–1.96 Å
O ×2; neighbours 3 Co at 1.88–2.11 Å, 3 Li at 1.91–2.18 Å
O ×2; neighbours 3 Co at 1.88–1.96 Å, 3 Li at 2.01–2.16 Å
O ×2; neighbours 1 Mn at 1.88 Å, 2 Co at 1.95 Å, 3 Li at 2.07–2.24 Å
O ×2; neighbours 3 Mn at 1.91–2.07 Å, 3 Li at 2.03–2.45 Å
O ×2; neighbours 2 Mn at 1.86 Å, 4 Li at 2.04–2.43 Å
O ×2; neighbours 1 Co at 1.78 Å, 5 Li at 1.98–2.09 Å
O ×2; neighbours 1 Mn at 1.76 Å, 5 Li at 1.94–2.18 Å
O ×2; neighbours 4 Li at 1.90–2.06 Å, 2 Co at 2.01 Å
O ×2; neighbours 3 Co at 1.90–2.23 Å, 3 Li at 1.98–2.09 Å
O ×2; neighbours 3 Co at 1.89–1.94 Å, 3 Li at 2.06–2.23 Å
O ×2; neighbours 2 Mn at 1.92 Å, 1 Co at 1.96 Å, 3 Li at 2.08–2.31 Å
O ×2; neighbours 3 Mn at 1.91–2.00 Å, 3 Li at 2.12–2.22 Å
Volume 201.2 Å³ per formula unit, formation energy -1046 kcal/mol

---

Li4CoMn3O8
Space group C2/c (No. 15), 64 atoms in the conventional cell
Cell: a = 10.206 Å, b = 5.815 Å, c = 10.169 Å, β = 110.84 °
Li ×4; neighbours 6 O at 2.05–2.10 Å
Li ×8; neighbours 6 O at 1.99–2.32 Å
Li ×4; neighbours 6 O at 2.02–2.24 Å
Mn ×4; neighbours 6 O at 1.94–2.16 Å
Mn ×4; neighbours 6 O at 1.94–2.18 Å
Mn ×4; neighbours 6 O at 1.91–1.93 Å
Co ×4; neighbours 6 O at 2.05–2.10 Å
O ×8; neighbours 3 Mn at 1.91–2.18 Å, 3 Li at 1.99–2.16 Å
O ×8; neighbours 2 Mn at 1.94–1.95 Å, 3 Li at 2.05–2.24 Å, 1 Co at 2.05 Å
O ×8; neighbours 2 Mn at 1.93 Å, 3 Li at 2.07–2.32 Å, 1 Co at 2.07 Å
O ×8; neighbours 2 Mn at 1.93 Å, 3 Li at 2.10–2.25 Å, 1 Co at 2.10 Å
Volume 141.0 Å³ per formula unit, formation energy -758 kcal/mol

---

Li6CoMn5O12
Space group P-1 (No. 2), 24 atoms in the conventional cell
Cell: a = 5.043 Å, b = 5.045 Å, c = 10.264 Å, α = 86.70 °, β = 80.16 °, γ = 63.53 °
Li ×2; neighbours 4 O at 1.84–2.02 Å
Li ×2; neighbours 4 O at 1.89–2.07 Å
Li ×2; neighbours 4 O at 1.84–2.05 Å
Mn ×2; neighbours 6 O at 1.93–2.26 Å
Mn ×2; neighbours 6 O at 1.91–2.21 Å
Mn ×1; neighbours 6 O at 1.89–1.96 Å
Co ×1; neighbours 6 O at 2.04–2.25 Å
O ×2; neighbours 1 Li at 1.84 Å, 3 Mn at 1.89–2.20 Å
O ×2; neighbours 2 Mn at 1.93–2.26 Å, 3 Li at 1.95–2.01 Å, 1 Co at 2.06 Å
O ×2; neighbours 1 Li at 1.89 Å, 3 Mn at 1.96 Å
O ×2; neighbours 2 Mn at 1.93–2.25 Å, 3 Li at 1.93–2.00 Å, 1 Co at 2.04 Å
O ×2; neighbours 1 Li at 1.84 Å, 3 Mn at 1.89–2.21 Å
O ×2; neighbours 2 Mn at 1.95 Å, 3 Li at 2.02–2.07 Å, 1 Co at 2.25 Å
Volume 230.3 Å³ per formula unit, formation energy -1147 kcal/mol

---

Li9Co5Mn2O16
Space group Cm (No. 8), 64 atoms in the conventional cell
Cell: a = 14.757 Å, b = 2.806 Å, c = 12.416 Å, β = 91.43 °
Li ×2; neighbours 6 O at 1.89–2.36 Å
Li ×2; neighbours 6 O at 2.03–2.26 Å
Li ×2; neighbours 6 O at 2.04–2.12 Å
Li ×2; neighbours 6 O at 1.92–2.25 Å
Li ×2; neighbours 6 O at 1.92–2.17 Å
Li ×2; neighbours 6 O at 1.98–2.10 Å
Li ×2; neighbours 6 O at 1.96–2.20 Å
Li ×2; neighbours 6 O at 1.96–2.16 Å
Li ×2; neighbours 6 O at 1.96–2.11 Å
Mn ×2; neighbours 6 O at 1.90–1.93 Å, 2 Mn at 2.81 Å
Mn ×2; neighbours 6 O at 1.76–2.05 Å, 2 Mn at 2.81 Å
Co ×2; neighbours 6 O at 1.90–1.93 Å
Co ×2; neighbours 6 O at 1.89–1.94 Å
Co ×2; neighbours 6 O at 1.83–1.97 Å
Co ×2; neighbours 6 O at 1.88–1.95 Å
Co ×2; neighbours 6 O at 1.89–1.93 Å
O ×2; neighbours 2 Mn at 1.92 Å, 1 Co at 1.95 Å, 3 Li at 2.10–2.36 Å
O ×2; neighbours 1 Mn at 1.76 Å, 5 Li at 1.96–2.08 Å
O ×2; neighbours 3 Co at 1.92 Å, 3 Li at 2.04 Å
O ×2; neighbours 1 Mn at 1.90 Å, 2 Co at 1.93 Å, 3 Li at 2.17–2.25 Å
O ×2; neighbours 2 Co at 1.90 Å, 4 Li at 1.92–2.03 Å
O ×2; neighbours 3 Co at 1.91–1.93 Å, 3 Li at 2.07–2.10 Å
O ×2; neighbours 1 Co at 1.89 Å, 2 Mn at 1.94 Å, 3 Li at 2.18–2.20 Å
O ×2; neighbours 3 Co at 1.92–1.97 Å, 3 Li at 1.96–2.08 Å
O ×2; neighbours 1 Co at 1.83 Å, 5 Li at 1.89–2.00 Å
O ×2; neighbours 3 Co at 1.88–1.91 Å, 3 Li at 2.11–2.26 Å
O ×2; neighbours 2 Co at 1.90 Å, 1 Mn at 2.05 Å, 3 Li at 2.07 Å
O ×2; neighbours 3 Co at 1.89–1.93 Å, 3 Li at 2.01–2.11 Å
O ×2; neighbours 1 Mn at 1.91 Å, 2 Co at 1.93 Å, 3 Li at 2.13–2.17 Å
O ×2; neighbours 2 Mn at 1.90 Å, 4 Li at 1.98–2.11 Å
O ×2; neighbours 3 Co at 1.90–1.92 Å, 3 Li at 2.06–2.17 Å
O ×2; neighbours 2 Mn at 1.93 Å, 1 Co at 1.94 Å, 3 Li at 2.12–2.16 Å
Volume 257.0 Å³ per formula unit, formation energy -1384 kcal/mol

---

Li7Co3Mn2O12
Space group P1 (No. 1), 24 atoms in the conventional cell
Cell: a = 4.888 Å, b = 4.894 Å, c = 9.592 Å, α = 85.68 °, β = 79.53 °, γ = 60.86 °
Li ×1; neighbours 6 O at 2.03–2.07 Å
Li ×1; neighbours 6 O at 1.91–2.29 Å
Li ×1; neighbours 6 O at 1.91–2.44 Å
Li ×1; neighbours 6 O at 1.92–2.39 Å
Li ×1; neighbours 6 O at 1.94–2.25 Å
Li ×1; neighbours 6 O at 1.92–2.29 Å
Li ×1; neighbours 6 O at 1.92–2.44 Å
Mn ×1; neighbours 6 O at 1.92–2.12 Å
Mn ×1; neighbours 6 O at 1.87–1.94 Å
Co ×1; neighbours 6 O at 1.90 Å
Co ×1; neighbours 6 O at 1.91–1.93 Å
Co ×1; neighbours 6 O at 1.90–1.92 Å
O ×1; neighbours 1 Co at 1.93 Å, 2 Mn at 1.94–1.96 Å, 3 Li at 2.17–2.29 Å
O ×1; neighbours 2 Mn at 1.88–2.12 Å, 1 Co at 1.92 Å, 3 Li at 2.12–2.17 Å
O ×1; neighbours 2 Co at 1.90–1.91 Å, 4 Li at 1.91–2.03 Å
O ×1; neighbours 2 Co at 1.91 Å, 4 Li at 1.91–2.03 Å
O ×1; neighbours 2 Mn at 1.87–2.11 Å, 1 Co at 1.91 Å, 3 Li at 2.13–2.27 Å
O ×1; neighbours 2 Mn at 1.92 Å, 1 Co at 1.93 Å, 3 Li at 2.23–2.39 Å
O ×1; neighbours 2 Mn at 1.92 Å, 1 Co at 1.92 Å, 3 Li at 2.23–2.44 Å
O ×1; neighbours 2 Mn at 1.91–1.94 Å, 1 Co at 1.92 Å, 3 Li at 2.23–2.44 Å
O ×1; neighbours 2 Co at 1.90 Å, 4 Li at 1.92–2.05 Å
O ×1; neighbours 2 Co at 1.91 Å, 4 Li at 1.94–2.07 Å
O ×1; neighbours 2 Co at 1.90 Å, 4 Li at 1.92–2.05 Å
O ×1; neighbours 2 Co at 1.90–1.92 Å, 4 Li at 1.92–2.04 Å
Volume 197.1 Å³ per formula unit, formation energy -1044 kcal/mol